RTe2, R = Ce, Pr, Nd, Sm, Gd, Tb, Dy, Ho, Er, Tm and Lu, space group P4/nmm (No. 129) (computed, ±0.7 kcal/mol per atom)

compound: CeTe2, PrTe2, NdTe2, SmTe2, GdTe2, TbTe2, DyTe2, HoTe2, ErTe2, TmTe2, LuTe2
a (Å): 4.474, 4.452, 4.437, 4.405, 4.398, 4.386, 4.380, 4.375, 4.367, 4.354, 4.357
c (Å): 9.078, 9.009, 8.969, 8.978, 8.858, 8.810, 8.785, 8.737, 8.700, 8.713, 8.611
volume per formula unit (Å³): 90.8, 89.3, 88.3, 87.1, 85.7, 84.8, 84.3, 83.6, 82.9, 82.6, 81.7
R–Te distance (Å): 3.26, 3.24, 3.22, 3.20, 3.17, 3.15, 3.14, 3.12, 3.11, 3.10, 3.08
formation energy from the elements (kcal/mol): -107, -104, -103, -101, -97, -96, -96, -95, -93, -91, -85

* * *

ZTe, Z = Ca, Sr and Ba, space group Pm-3m (No. 221) (±0.03 eV per atom)

| compound | a (Å) | volume per formula unit (Å³) | formation energy from the elements (eV per formula unit) |
| --- | --- | --- | --- |
| CaTe | 3.887 | 58.7 | -3.10 |
| SrTe | 4.024 | 65.1 | -3.56 |
| BaTe | 4.173 | 72.7 | -3.92 |